## Isostructural X4CoB13, X = Tb, Dy, Er and Tm, P4/mnc (No. 128) (calculated, from a machine-learned potential, ±0.05 eV/atom)

{"compound": "Tb4CoB13", "a (Å)": "7.306", "c (Å)": "6.902", "volume per formula unit (Å³)": "184.2", "X–B distance (Å)": "2.57", "formation energy (eV/atom)": "-0.506"}
{"compound": "Dy4CoB13", "a (Å)": "7.286", "c (Å)": "6.864", "volume per formula unit (Å³)": "182.2", "X–B distance (Å)": "2.56", "formation energy (eV/atom)": "-0.526"}
{"compound": "Er4CoB13", "a (Å)": "7.245", "c (Å)": "6.798", "volume per formula unit (Å³)": "178.4", "X–B distance (Å)": "2.54", "formation energy (eV/atom)": "-0.555"}
{"compound": "Tm4CoB13", "a (Å)": "7.223", "c (Å)": "6.770", "volume per formula unit (Å³)": "176.6", "X–B distance (Å)": "2.53", "formation energy (eV/atom)": "-0.553"}


## Isostructural Dy4ACd, A = Co, Rh and Ir, F-43m (No. 216) (±0.05 eV per atom)

{"compound": "Dy4CoCd", "a (Å)": "13.327", "A–Dy distance (Å)": "2.72", "formation energy (eV per formula unit)": "−1.47"}
{"compound": "Dy4RhCd", "a (Å)": "13.456", "A–Dy distance (Å)": "2.78", "formation energy (eV per formula unit)": "−2.86"}
{"compound": "Dy4IrCd", "a (Å)": "13.492", "A–Dy distance (Å)": "2.77", "formation energy (eV per formula unit)": "−3.00"}


## Isostructural Dy4JCd, J = Ni, Pd and Pt, F-43m (No. 216) (±0.05 eV/atom)

compound,a (Å),energy of formation (eV/atom)
Dy4NiCd,13.370,-0.304
Dy4PdCd,13.544,-0.457
Dy4PtCd,13.550,-0.600


## Isostructural A4Ir7Ge6, A = Tb, Dy, Ho, Er and Tm, Im-3m (No. 229) (±0.05 eV per atom)

compound	a (Å)	A–Ir distance (Å)	formation energy from the elements (eV per formula unit)
Tb4Ir7Ge6	8.321	2.94	-15.61
Dy4Ir7Ge6	8.304	2.94	-15.92
Ho4Ir7Ge6	8.286	2.93	-16.06
Er4Ir7Ge6	8.271	2.92	-16.14
Tm4Ir7Ge6	8.257	2.92	-16.05